Relaxed crystal structure (calculated, ±6 kJ/mol per atom)

ThCu2P2
Space group P-3m1 (No. 164), 5 atoms in the conventional cell
Cell: a = 4.013 Å, c = 6.447 Å
Th ×1 at 0.0000 0.0000 0.0000
Cu ×2 at 0.6667 0.3333 0.3627
P ×2 at 0.6667 0.3333 0.7355
Volume 89.9 Å³ per formula unit, formation energy -418 kJ/mol

---

Relaxed crystal structures (±5 kJ/mol per atom)

Li2CuSnO4
Space group P2/m (No. 10), 8 atoms in the conventional cell
Cell: a = 5.334 Å, b = 2.964 Å, c = 5.482 Å, β = 114.79 °
Li ×1 at 0.0000 0.0000 0.0000; neighbours 6 O at 2.11–2.19 Å
Li ×1 at 0.0000 0.5000 0.5000; neighbours 4 O at 2.11 Å
Cu ×1 at 0.5000 0.0000 0.5000; neighbours 6 O at 2.00–2.45 Å
Sn ×1 at 0.5000 0.5000 0.0000; neighbours 6 O at 2.06 Å
O ×2 at 0.2369 0.0000 0.7740; neighbours 2 Sn at 2.06 Å, 3 Li at 2.11 Å, 1 Cu at 2.45 Å
O ×2 at 0.2994 0.5000 0.2494; neighbours 2 Cu at 2.00 Å, 1 Sn at 2.06 Å, 2 Li at 2.19 Å
Volume 78.7 Å³ per formula unit, formation energy -1384 kJ/mol

Ba2Cu4Te4Cl4O11
Space group P-1 (No. 2), 50 atoms in the conventional cell
Cell: a = 9.221 Å, b = 9.233 Å, c = 12.113 Å, α = 111.22 °, β = 98.27 °, γ = 108.27 °
Ba ×2 at 0.5211 0.7845 0.5576; neighbours 10 O at 2.86–2.90 Å, 1 Cl at 3.20 Å
Ba ×2 at 0.9817 0.7202 0.4501; neighbours 10 O at 2.85–2.93 Å, 1 Cl at 3.16 Å
Cu ×2 at 0.6948 0.5554 0.0190; neighbours 4 Cl at 2.27–2.40 Å
Cu ×2 at 0.3154 0.1029 0.6725; neighbours 4 O at 1.95 Å, 1 Cl at 2.64 Å
Cu ×2 at 0.7726 0.9114 0.9825; neighbours 1 O at 2.01 Å, 2 Cl at 2.20–2.29 Å
Cu ×2 at 0.1866 0.3988 0.3281; neighbours 4 O at 1.95 Å, 1 Cl at 2.68 Å
Te ×2 at 0.7815 0.2194 0.2406; neighbours 4 O at 1.87–2.24 Å
Te ×2 at 0.7294 0.2550 0.7383; neighbours 3 O at 1.86–1.89 Å
Te ×2 at 0.9742 0.0268 0.7582; neighbours 4 O at 1.87–2.23 Å
Te ×2 at 0.4479 0.5261 0.7362; neighbours 3 O at 1.86–1.89 Å
Cl ×2 at 0.8428 0.6842 0.9129; neighbours 3 Cu at 2.29–2.68 Å
Cl ×2 at 0.3727 0.0357 0.1466; neighbours 1 Cu at 2.20 Å, 1 Ba at 3.20 Å
Cl ×2 at 0.1252 0.4616 0.8423; neighbours 1 Cu at 2.27 Å, 1 Ba at 3.16 Å
Cl ×2 at 0.5350 0.7062 0.0894; neighbours 3 Cu at 2.37–2.64 Å
O ×2 at 0.8755 0.0517 0.1657; neighbours 2 Te at 2.01 Å, 1 Cu at 2.01 Å
O ×2 at 0.0881 0.0570 0.6472; neighbours 1 Te at 1.87 Å, 1 Cu at 1.96 Å, 2 Ba at 2.89 Å
O ×2 at 0.2286 0.6352 0.3630; neighbours 1 Te at 1.87 Å, 1 Cu at 1.96 Å, 2 Ba at 2.85–2.87 Å
O ×2 at 0.8063 0.0923 0.6531; neighbours 2 Te at 1.89–2.23 Å, 2 Ba at 2.90–2.92 Å
O ×2 at 0.3300 0.2962 0.6350; neighbours 1 Te at 1.86 Å, 1 Cu at 1.97 Å, 2 Ba at 2.85 Å
O ×2 at 0.9782 0.3813 0.3527; neighbours 1 Te at 1.87 Å, 1 Cu at 1.95 Å, 2 Ba at 2.88–2.90 Å
O ×2 at 0.1661 0.1945 0.3499; neighbours 1 Te at 1.87 Å, 1 Cu at 1.95 Å, 2 Ba at 2.86–2.93 Å
O ×2 at 0.3078 0.5894 0.6522; neighbours 2 Te at 1.89–2.24 Å, 2 Ba at 2.89–2.92 Å
O ×2 at 0.4159 0.4507 0.3618; neighbours 1 Te at 1.86 Å, 1 Cu at 1.96 Å, 2 Ba at 2.86 Å
O ×2 at 0.7222 0.1275 0.3495; neighbours 1 Te at 1.87 Å, 1 Cu at 1.95 Å, 2 Ba at 2.86–2.92 Å
O ×2 at 0.4798 0.8844 0.3606; neighbours 1 Te at 1.86 Å, 1 Cu at 1.96 Å, 2 Ba at 2.86–2.87 Å
Volume 436.7 Å³ per formula unit, formation energy -3631 kJ/mol

GdRh2
Space group Fd-3m (No. 227), 24 atoms in the conventional cell, origin choice 2
Cell: a = 7.495 Å
Gd ×8 at 0.8750 0.8750 0.8750; neighbours 12 Rh at 3.11 Å, 4 Gd at 3.25 Å
Rh ×16 at 0.5000 0.0000 0.0000; neighbours 6 Rh at 2.65 Å, 6 Gd at 3.11 Å
Volume 52.6 Å³ per formula unit, formation energy -199 kJ/mol